# Crystal structure (computed, machine-learned potential, ±0.03 eV/atom)

### Mg30TiCO32
Space group Pm (No. 6), 64 atoms in the conventional cell
Cell: a = 8.376 Å, b = 8.409 Å, c = 8.510 Å, β = 90.38 °
Mg ×1 at 0.9896 0.0000 0.0057; neighbours 6 O at 1.88–2.21 Å
Mg ×1 at 0.9950 0.5000 0.5007; neighbours 6 O at 1.96–2.16 Å
Mg ×1 at 0.4994 0.5000 0.9993; neighbours 6 O at 2.08–2.12 Å
Mg ×1 at 0.5004 0.0000 0.9998; neighbours 6 O at 2.02–2.14 Å
Mg ×1 at 0.5027 0.5000 0.4996; neighbours 6 O at 2.04–2.14 Å
Mg ×1 at 0.5067 0.0000 0.4989; neighbours 6 O at 1.93–2.14 Å
Mg ×2 at 0.9968 0.7616 0.7398; neighbours 6 O at 2.04–2.24 Å
Mg ×2 at 0.9985 0.7586 0.2610; neighbours 6 O at 2.05–2.21 Å
Mg ×2 at 0.4976 0.7519 0.7475; neighbours 6 O at 2.09–2.14 Å
Mg ×2 at 0.4994 0.7517 0.2510; neighbours 6 O at 2.09–2.14 Å
Mg ×2 at 0.2505 0.7497 0.9997; neighbours 6 O at 2.07–2.13 Å
Mg ×2 at 0.2481 0.7341 0.4981; neighbours 6 O at 1.97–2.26 Å
Mg ×2 at 0.7446 0.7536 0.0003; neighbours 6 O at 2.07–2.13 Å
Mg ×2 at 0.7554 0.7576 0.5002; neighbours 6 O at 2.04–2.19 Å
Mg ×1 at 0.2477 0.5000 0.7494; neighbours 6 O at 2.09–2.13 Å
Mg ×1 at 0.2366 0.0000 0.7670; neighbours 6 O at 1.98–2.57 Å
Mg ×1 at 0.2491 0.5000 0.2487; neighbours 6 O at 2.09–2.13 Å
Mg ×1 at 0.2456 0.0000 0.2314; neighbours 6 O at 1.97–2.12 Å
Mg ×1 at 0.7473 0.5000 0.7466; neighbours 6 O at 2.10–2.16 Å
Mg ×1 at 0.7518 0.0000 0.7453; neighbours 6 O at 2.00–2.20 Å
Mg ×1 at 0.7481 0.5000 0.2537; neighbours 6 O at 2.09–2.16 Å
Mg ×1 at 0.7544 0.0000 0.2580; neighbours 6 O at 2.07–2.17 Å
Ti ×1 at 0.9963 0.5000 0.0000; neighbours 6 O at 1.99–2.11 Å
C ×1 at 0.1233 0.0000 0.5249; neighbours 1 O at 1.28 Å
O ×1 at 0.2483 0.5000 0.9986; neighbours 5 Mg at 2.10–2.13 Å, 1 Ti at 2.11 Å
O ×1 at 0.2504 0.0000 0.9998; neighbours 6 Mg at 1.97–2.18 Å
O ×1 at 0.2530 0.5000 0.4996; neighbours 6 Mg at 1.97–2.16 Å
O ×1 at 0.2642 0.0000 0.4659; neighbours 1 C at 1.28 Å, 5 Mg at 2.00–2.57 Å
O ×1 at 0.7475 0.5000 0.0002; neighbours 5 Mg at 2.08–2.16 Å, 1 Ti at 2.08 Å
O ×1 at 0.7419 0.0000 0.0031; neighbours 6 Mg at 2.02–2.20 Å
O ×1 at 0.7463 0.5000 0.5002; neighbours 6 Mg at 2.04–2.17 Å
O ×1 at 0.7372 0.0000 0.5012; neighbours 5 Mg at 1.93–2.08 Å
O ×2 at 0.2468 0.7513 0.7491; neighbours 6 Mg at 2.10–2.14 Å
O ×2 at 0.2484 0.7488 0.2483; neighbours 6 Mg at 2.09–2.13 Å
O ×2 at 0.7472 0.7497 0.7500; neighbours 6 Mg at 2.09–2.13 Å
O ×2 at 0.7490 0.7497 0.2507; neighbours 6 Mg at 2.09–2.13 Å
O ×2 at 0.9981 0.7371 0.0018; neighbours 1 Ti at 1.99 Å, 5 Mg at 2.12–2.24 Å
O ×2 at 0.0026 0.7327 0.5001; neighbours 5 Mg at 1.96–2.08 Å
O ×2 at 0.4971 0.7486 0.9991; neighbours 6 Mg at 2.07–2.14 Å
O ×2 at 0.4943 0.7504 0.4993; neighbours 6 Mg at 2.07–2.19 Å
O ×1 at 0.9982 0.5000 0.7538; neighbours 5 Mg at 2.09–2.20 Å, 1 Ti at 2.10 Å
O ×1 at 0.9880 0.0000 0.7850; neighbours 5 Mg at 1.88–2.09 Å
O ×1 at 0.9987 0.5000 0.2470; neighbours 5 Mg at 2.10–2.18 Å, 1 Ti at 2.10 Å
O ×1 at 0.9996 0.0000 0.2302; neighbours 5 Mg at 1.91–2.07 Å
O ×1 at 0.4969 0.5000 0.7502; neighbours 6 Mg at 2.09–2.13 Å
O ×1 at 0.4906 0.0000 0.7481; neighbours 6 Mg at 2.09–2.19 Å
O ×1 at 0.4984 0.5000 0.2486; neighbours 6 Mg at 2.09–2.14 Å
O ×1 at 0.4974 0.0000 0.2473; neighbours 6 Mg at 2.09–2.15 Å
Volume 599.3 Å³ per formula unit, formation energy -2.948 eV/atom